# Relaxed crystal structures (computed, machine-learned potential, ±0.05 eV/atom)

MoWTeS3
Space group P3m1 (No. 156), 12 atoms in the conventional cell
Cell: a = 3.234 Å, c = 33.799 Å
Te ×1 at 0.6667 0.3333 0.7155; neighbours 3 W at 2.68 Å, 6 Te at 3.23 Å
Te ×1 at 0.6667 0.3333 0.6018; neighbours 3 W at 2.68 Å, 6 Te at 3.23 Å
Mo ×1 at 0.6667 0.3333 0.1020; neighbours 6 S at 2.42 Å
Mo ×1 at 0.0000 0.0000 0.2813; neighbours 6 S at 2.42 Å
W ×1 at 0.6667 0.3333 0.4609; neighbours 6 S at 2.42 Å
W ×1 at 0.0000 0.0000 0.6588; neighbours 6 Te at 2.68 Å, 6 W at 3.23 Å
S ×1 at 0.6667 0.3333 0.3267; neighbours 3 Mo at 2.42 Å
S ×1 at 0.0000 0.0000 0.0566; neighbours 3 Mo at 2.42 Å
S ×1 at 0.0000 0.0000 0.4153; neighbours 3 W at 2.42 Å
S ×1 at 0.0000 0.0000 0.1475; neighbours 3 Mo at 2.42 Å
S ×1 at 0.0000 0.0000 0.5065; neighbours 3 W at 2.42 Å
S ×1 at 0.6667 0.3333 0.2359; neighbours 3 Mo at 2.42 Å
Volume 153.0 Å³ per formula unit, formation energy -0.651 eV/atom

LiCr2P3O12
Space group P-1 (No. 2), 36 atoms in the conventional cell
Cell: a = 7.846 Å, b = 8.200 Å, c = 8.308 Å, α = 93.26 °, β = 111.82 °, γ = 104.07 °
Li ×2 at 0.0806 0.6466 0.6251; neighbours 4 O at 1.86–2.36 Å
Cr ×2 at 0.0648 0.2648 0.9651; neighbours 3 O at 1.54–1.90 Å
Cr ×2 at 0.4273 0.3182 0.5398; neighbours 5 O at 1.85–2.02 Å
P ×2 at 0.8663 0.4014 0.7561; neighbours 3 O at 1.50–1.56 Å
P ×2 at 0.8423 0.8611 0.2527; neighbours 3 O at 1.50–1.63 Å
P ×2 at 0.5097 0.3058 0.2202; neighbours 4 O at 1.47–1.61 Å
O ×2 at 0.7668 0.7531 0.3645; neighbours 1 P at 1.50 Å, 1 Cr at 1.95 Å
O ×2 at 0.6716 0.8746 0.6286; neighbours 1 O at 1.47 Å, 1 Cr at 1.85 Å
O ×2 at 0.3141 0.6689 0.8108; neighbours 1 P at 1.47 Å, 1 Li at 1.86 Å
O ×2 at 0.6580 0.3090 0.7196; neighbours 1 P at 1.53 Å, 1 Cr at 1.89 Å
O ×2 at 0.4652 0.1267 0.2887; neighbours 1 O at 1.47 Å, 1 P at 1.61 Å
O ×2 at 0.3354 0.3118 0.0592; neighbours 1 P at 1.53 Å, 1 Cr at 1.90 Å
O ×2 at 0.9229 0.5881 0.8493; neighbours 1 P at 1.56 Å, 1 Cr at 1.86 Å
O ×2 at 0.0861 0.5901 0.4026; neighbours 1 P at 1.50 Å, 2 Li at 1.90–2.01 Å
O ×2 at 0.7173 0.9855 0.1650; neighbours 1 O at 1.57 Å, 1 P at 1.60 Å
O ×2 at 0.0866 0.9350 0.6735; neighbours 1 O at 1.57 Å, 1 P at 1.63 Å, 1 Li at 2.36 Å
O ×2 at 0.1016 0.8939 0.0595; neighbours 1 Cr at 1.54 Å
O ×2 at 0.5259 0.4318 0.3778; neighbours 1 P at 1.57 Å, 2 Cr at 1.96–2.02 Å
Volume 237.4 Å³ per formula unit, formation energy -1.681 eV/atom

LiVP2O8
Space group C2/c (No. 15), 48 atoms in the conventional cell
Cell: a = 8.683 Å, b = 4.574 Å, c = 13.346 Å, β = 96.08 °
Li ×4 at 0.5000 0.4392 0.7500; neighbours 4 O at 1.97–2.13 Å
V ×4 at 0.0000 0.0000 0.5000; neighbours 6 O at 1.80–1.96 Å
P ×8 at 0.3402 0.0216 0.1195; neighbours 4 O at 1.47–1.57 Å
O ×8 at 0.3967 0.8168 0.0359; neighbours 1 P at 1.57 Å, 1 V at 1.80 Å
O ×8 at 0.3422 0.1366 0.7153; neighbours 1 P at 1.47 Å, 1 Li at 1.97 Å
O ×8 at 0.1740 0.1253 0.0773; neighbours 1 P at 1.57 Å, 1 V at 1.83 Å
O ×8 at 0.4427 0.2973 0.1200; neighbours 1 P at 1.54 Å, 1 V at 1.96 Å, 1 Li at 2.13 Å
Volume 131.8 Å³ per formula unit, formation energy -2.358 eV/atom

BaTb
Space group P-6m2 (No. 187), 2 atoms in the conventional cell
Cell: a = 3.854 Å, c = 6.425 Å
Ba ×1 at 0.6667 0.3333 0.5000; neighbours 6 Ba at 3.85 Å, 6 Tb at 3.91 Å
Tb ×1 at 0.3333 0.6667 0.0000; neighbours 6 Tb at 3.85 Å, 6 Ba at 3.91 Å
Volume 82.6 Å³ per formula unit, formation energy 0.296 eV/atom

V6O5F19
Space group P1 (No. 1), 30 atoms in the conventional cell
Cell: a = 5.568 Å, b = 5.571 Å, c = 12.290 Å, α = 89.32 °, β = 76.94 °, γ = 87.25 °
V ×1 at 0.9850 0.0750 0.0002; neighbours 2 O at 1.59–2.36 Å, 4 F at 1.73–2.24 Å
V ×1 at 0.8744 0.5417 0.3336; neighbours 1 O at 1.58 Å, 5 F at 1.73–2.39 Å
V ×1 at 0.7391 0.9834 0.6669; neighbours 2 O at 1.59–2.35 Å, 4 F at 1.73–2.23 Å
V ×1 at 0.5079 0.5746 0.9998; neighbours 2 O at 1.58–2.16 Å, 4 F at 1.74–2.44 Å
V ×1 at 0.3586 0.0251 0.3333; neighbours 5 F at 1.72–1.94 Å, 1 O at 2.32 Å
V ×1 at 0.2406 0.5077 0.6664; neighbours 2 O at 1.58–2.16 Å, 4 F at 1.74–2.44 Å
O ×1 at 0.9456 0.7761 0.6685; neighbours 2 V at 1.59–2.16 Å
O ×1 at 0.6991 0.7759 0.9991; neighbours 2 V at 1.58–2.36 Å
O ×1 at 0.4400 0.7006 0.6662; neighbours 2 V at 1.58–2.35 Å
O ×1 at 0.7802 0.2845 0.0003; neighbours 2 V at 1.59–2.16 Å
O ×1 at 0.0676 0.7396 0.3352; neighbours 2 V at 1.58–2.32 Å
F ×1 at 0.9029 0.2425 0.6671; neighbours 2 V at 1.74–2.44 Å
F ×1 at 0.9059 0.9779 0.1376; neighbours 1 V at 1.73 Å
F ×1 at 0.7494 0.4840 0.4735; neighbours 1 V at 1.73 Å
F ×1 at 0.5708 0.9777 0.8040; neighbours 1 V at 1.73 Å
F ×1 at 0.8976 0.4880 0.1928; neighbours 1 V at 1.73 Å
F ×1 at 0.7162 0.9754 0.5287; neighbours 1 V at 1.73 Å
F ×1 at 0.5645 0.4792 0.8619; neighbours 1 V at 1.74 Å
F ×1 at 0.5945 0.7562 0.3326; neighbours 2 V at 1.92–1.94 Å
F ×1 at 0.2303 0.7448 0.9995; neighbours 2 V at 1.77–2.24 Å
F ×1 at 0.5817 0.2414 0.3317; neighbours 2 V at 1.77–2.39 Å
F ×1 at 0.4132 0.2312 0.6647; neighbours 2 V at 1.77–2.23 Å
F ×1 at 0.4277 0.4828 0.1383; neighbours 1 V at 1.74 Å
F ×1 at 0.2456 0.9839 0.4740; neighbours 1 V at 1.72 Å
F ×1 at 0.0831 0.4917 0.8052; neighbours 1 V at 1.74 Å
F ×1 at 0.3775 0.9804 0.1935; neighbours 1 V at 1.72 Å
F ×1 at 0.2147 0.4966 0.5284; neighbours 1 V at 1.74 Å
F ×1 at 0.0446 0.9819 0.8622; neighbours 1 V at 1.73 Å
F ×1 at 0.2468 0.2344 0.0007; neighbours 2 V at 1.74–2.44 Å
F ×1 at 0.0948 0.2658 0.3341; neighbours 2 V at 1.92–1.94 Å
Volume 370.9 Å³ per formula unit, formation energy -2.654 eV/atom

NdRuNi
Space group Imma (No. 74), 12 atoms in the conventional cell
Cell: a = 5.124 Å, b = 5.208 Å, c = 7.626 Å
Nd ×4 at 0.0000 0.7500 0.6223; neighbours 6 Ni at 3.02–3.16 Å, 6 Ru at 3.06–3.11 Å, 4 Nd at 3.20 Å
Ni ×4 at 0.5000 0.5000 0.5000; neighbours 2 Ni at 2.60 Å, 4 Ru at 2.64 Å, 6 Nd at 3.02–3.16 Å
Ru ×4 at 0.7500 0.2500 0.7500; neighbours 2 Ru at 2.56 Å, 4 Ni at 2.64 Å, 6 Nd at 3.06–3.11 Å
Volume 50.9 Å³ per formula unit, formation energy -0.294 eV/atom

HgTl3
Space group Pm-3m (No. 221), 4 atoms in the conventional cell
Cell: a = 4.712 Å
Tl ×3 at 0.0000 0.5000 0.5000; neighbours 8 Tl at 3.33 Å, 4 Hg at 3.33 Å
Hg ×1 at 0.0000 0.0000 0.0000; neighbours 12 Tl at 3.33 Å
Volume 104.6 Å³ per formula unit, formation energy 0.031 eV/atom

Na2Zn2Se3
Space group C2/c (No. 15), 56 atoms in the conventional cell
Cell: a = 15.211 Å, b = 13.595 Å, c = 6.974 Å, β = 116.98 °
Na ×4 at 0.5000 0.9316 0.7500; neighbours 6 Se at 2.97–3.08 Å
Na ×4 at 0.5000 0.2190 0.7500; neighbours 6 Se at 2.94–3.08 Å
Na ×8 at 0.1064 0.9153 0.6401; neighbours 5 Se at 2.82–3.31 Å
Zn ×8 at 0.7149 0.0775 0.7977; neighbours 4 Se at 2.44–2.51 Å
Zn ×8 at 0.6850 0.7666 0.7612; neighbours 4 Se at 2.43–2.54 Å
Se ×8 at 0.6508 0.9260 0.5692; neighbours 3 Zn at 2.48–2.51 Å, 4 Na at 3.05–3.31 Å
Se ×8 at 0.6346 0.2173 0.5518; neighbours 3 Zn at 2.48–2.54 Å, 3 Na at 2.84–2.97 Å
Se ×8 at 0.6105 0.6181 0.5568; neighbours 2 Zn at 2.43 Å, 4 Na at 2.82–3.01 Å
Volume 160.6 Å³ per formula unit, formation energy -1.076 eV/atom